# Crystal structure (computed, from a machine-learned potential, ±0.05 eV/atom)

CoNiP
Space group P-62m (No. 189), 9 atoms in the conventional cell
Cell: a = 5.800 Å, c = 3.316 Å
Co ×3; neighbours 5 P at 2.28–2.44 Å, 6 Ni at 2.60 Å, 6 Co at 3.09–3.32 Å
Ni ×3; neighbours 4 P at 2.18–2.24 Å, 6 Co at 2.60 Å, 2 Ni at 2.61 Å
P ×2; neighbours 3 Ni at 2.18 Å, 6 Co at 2.44 Å
P ×1; neighbours 6 Ni at 2.24 Å, 3 Co at 2.28 Å
Volume 32.2 Å³ per formula unit, formation energy -0.526 eV/atom
Same arrangement of atoms: HfRhGe, LaIrSn, MgNdPt, MgTmTl